Relaxed crystal structures (calculated, ±0.05 eV/atom)

### CeNiAs
Space group P-6m2 (No. 187), 3 atoms in the conventional cell
Cell: a = 4.110 Å, c = 4.005 Å
Ce ×1 at 0.3333 0.6667 0.5000; neighbours 6 As at 3.10 Å, 6 Ni at 3.10 Å, 8 Ce at 4.00–4.11 Å
Ni ×1 at 0.0000 0.0000 0.0000; neighbours 3 As at 2.37 Å, 6 Ce at 3.10 Å
As ×1 at 0.6667 0.3333 0.0000; neighbours 3 Ni at 2.37 Å, 6 Ce at 3.10 Å
Volume 58.6 Å³ per formula unit, formation energy -1.223 eV/atom
Same arrangement of atoms: EuZnGe, CeCuGe, CeCuSi, NdNiAs

### Mg2Ta2SiS5O24
Space group P1 (No. 1), 102 atoms in the conventional cell
Cell: a = 8.584 Å, b = 8.586 Å, c = 22.107 Å, α = 90.03 °, β = 90.45 °, γ = 119.82 °
Mg: neighbours 6 O at 1.87–2.14 Å
Ta: neighbours 6 O at 1.78–2.13 Å
Si: neighbours 4 O at 1.53–1.75 Å
S: neighbours 4 O at 1.42–1.58 Å
O: neighbours 0 to 1 S at 1.42–1.58 Å, 0 to 1 Mg at 1.87–2.14 Å, 0 to 1 Ta at 1.78–2.13 Å, 0 to 1 Si at 1.53–1.75 Å
Volume 471.2 Å³ per formula unit, formation energy -2.157 eV/atom